Relaxed crystal structures (computed, machine-learned potential, ±0.05 eV per atom)

Na2AuRuF6
Space group C2/m (No. 12), 20 atoms in the conventional cell
Cell: a = 6.905 Å, b = 8.756 Å, c = 5.520 Å, β = 118.06 °
Na ×4 at 0.5000 0.7197 0.5000; neighbours 6 F at 2.23–2.40 Å
Ru ×2 at 0.5000 0.5000 0.0000; neighbours 6 F at 1.96–2.05 Å
Au ×2 at 0.5000 0.0000 0.0000; neighbours 2 F at 2.01 Å
F ×8 at 0.8164 0.1587 0.7440; neighbours 1 Ru at 1.96 Å, 2 Na at 2.23–2.30 Å
F ×4 at 0.1712 0.0000 0.7809; neighbours 1 Au at 2.01 Å, 1 Ru at 2.05 Å, 2 Na at 2.40 Å
Volume 147.3 Å³ per formula unit, formation energy -19.60 eV per formula unit

SrMo6S8
Space group P-1 (No. 2), 15 atoms in the conventional cell
Cell: a = 6.503 Å, b = 6.559 Å, c = 6.567 Å, α = 89.02 °, β = 88.99 °, γ = 88.39 °
Sr ×1 at 0.0000 0.0000 0.0000; neighbours 8 S at 2.84–3.12 Å
Mo ×2 at 0.4177 0.2280 0.5630; neighbours 5 S at 2.37–2.58 Å, 4 Mo at 2.64–2.72 Å
Mo ×2 at 0.7675 0.4373 0.5802; neighbours 5 S at 2.41–2.59 Å, 4 Mo at 2.64–2.69 Å
Mo ×2 at 0.4366 0.5822 0.7717; neighbours 5 S at 2.38–2.58 Å, 4 Mo at 2.64–2.72 Å
S ×2 at 0.8754 0.6161 0.2551; neighbours 4 Mo at 2.44–2.59 Å, 1 Sr at 3.12 Å
S ×2 at 0.2563 0.8764 0.6188; neighbours 4 Mo at 2.44–2.58 Å, 1 Sr at 3.09 Å
S ×2 at 0.7519 0.7577 0.7540; neighbours 3 Mo at 2.37–2.41 Å, 1 Sr at 2.84 Å
S ×2 at 0.6161 0.2570 0.8745; neighbours 4 Mo at 2.45–2.58 Å, 1 Sr at 3.09 Å
Volume 279.9 Å³ per formula unit, formation energy -15.16 eV per formula unit

MgSn
Space group Amm2 (No. 38), 12 atoms in the conventional cell
Cell: a = 5.268 Å, b = 9.469 Å, c = 5.711 Å
Mg ×4 at 0.5000 0.6753 0.3464; neighbours 6 Sn at 3.09–3.28 Å, 5 Mg at 3.19–3.32 Å
Mg ×2 at 0.0000 0.0000 0.6551; neighbours 8 Sn at 3.04–3.38 Å, 4 Mg at 3.30 Å
Sn ×2 at 0.5000 0.0000 0.3908; neighbours 6 Mg at 3.04–3.09 Å, 4 Sn at 3.41 Å
Sn ×4 at 0.0000 0.3349 0.6304; neighbours 7 Mg at 3.10–3.38 Å, 5 Sn at 3.13–3.41 Å
Volume 47.5 Å³ per formula unit, formation energy -0.12 eV per formula unit

* * *

Relaxed crystal structures (±0.7 kcal/mol per atom)

### Na2MnF5
Space group P2_1/c (No. 14), 32 atoms in the conventional cell
Cell: a = 7.649 Å, b = 5.195 Å, c = 10.765 Å, β = 108.72 °
Na ×4 at 0.1549 0.4404 0.3185; neighbours 7 F at 2.24–2.70 Å
Na ×4 at 0.3506 0.9883 0.1308; neighbours 6 F at 2.23–2.50 Å
Mn ×2 at 0.0000 0.0000 0.5000; neighbours 6 F at 1.85–2.10 Å
Mn ×2 at 0.5000 0.0000 0.5000; neighbours 6 F at 1.84–2.09 Å
F ×4 at 0.0063 0.2480 0.6246; neighbours 1 Mn at 1.85 Å, 2 Na at 2.24–2.25 Å
F ×4 at 0.8792 0.2175 0.3634; neighbours 1 Mn at 1.85 Å, 3 Na at 2.27–2.58 Å
F ×4 at 0.2492 0.1651 0.4967; neighbours 2 Mn at 2.09 Å, 2 Na at 2.28–2.31 Å
F ×4 at 0.4525 0.3521 0.8337; neighbours 1 Mn at 1.87 Å, 3 Na at 2.23–2.70 Å
F ×4 at 0.6092 0.1966 0.0728; neighbours 1 Mn at 1.84 Å, 3 Na at 2.25–2.50 Å
Volume 101.3 Å³ per formula unit, formation energy -542 kcal/mol

---

### Li2VCO5
Space group P1 (No. 1), 36 atoms in the conventional cell
Cell: a = 2.864 Å, b = 9.245 Å, c = 11.856 Å, α = 89.98 °, β = 89.60 °, γ = 88.79 °
Li ×1 at 0.4973 0.0061 0.2802; neighbours 6 O at 1.93–2.21 Å
Li ×1 at 0.4755 0.9996 0.0002; neighbours 6 O at 2.02–2.14 Å
Li ×1 at 0.9885 0.0002 0.5001; neighbours 6 O at 2.03–2.12 Å
Li ×1 at 0.4820 0.9942 0.7199; neighbours 6 O at 1.93–2.22 Å
Li ×1 at 0.5082 0.5058 0.2202; neighbours 6 O at 1.92–2.22 Å
Li ×1 at 0.4991 0.5002 0.5000; neighbours 6 O at 2.02–2.13 Å
Li ×1 at 0.0545 0.5001 0.9999; neighbours 6 O at 2.02–2.11 Å
Li ×1 at 0.5369 0.4940 0.7801; neighbours 6 O at 1.93–2.20 Å
V ×1 at 0.9734 0.2427 0.1128; neighbours 6 O at 1.78–2.08 Å, 2 V at 2.86 Å
V ×1 at 0.0199 0.2571 0.6129; neighbours 6 O at 1.79–2.05 Å, 2 V at 2.86 Å
V ×1 at 0.9816 0.7436 0.3872; neighbours 6 O at 1.81–2.05 Å, 2 V at 2.86 Å
V ×1 at 0.9864 0.7566 0.8871; neighbours 6 O at 1.80–2.05 Å, 2 V at 2.86 Å
C ×1 at 0.0066 0.2334 0.8616; neighbours 3 O at 1.25–1.30 Å
C ×1 at 0.9985 0.2663 0.3616; neighbours 3 O at 1.25–1.30 Å
C ×1 at 0.9971 0.7341 0.6384; neighbours 3 O at 1.25–1.30 Å
C ×1 at 0.9966 0.7660 0.1384; neighbours 3 O at 1.25–1.30 Å
O ×1 at 0.4700 0.1182 0.1433; neighbours 2 V at 1.85–1.90 Å, 2 Li at 1.93–2.02 Å
O ×1 at 0.4692 0.1264 0.5784; neighbours 2 V at 1.79–2.05 Å, 3 Li at 2.05–2.08 Å
O ×1 at 0.9795 0.1309 0.3630; neighbours 1 C at 1.25 Å, 3 Li at 2.03–2.10 Å
O ×1 at 0.9855 0.1619 0.7679; neighbours 1 C at 1.30 Å, 1 V at 2.04 Å, 2 Li at 2.16–2.22 Å
O ×1 at 0.9782 0.1573 0.9537; neighbours 1 C at 1.30 Å, 1 V at 2.05 Å, 2 Li at 2.09–2.14 Å
O ×1 at 0.0186 0.3426 0.4536; neighbours 1 C at 1.30 Å, 1 V at 2.05 Å, 2 Li at 2.10–2.13 Å
O ×1 at 0.9995 0.3383 0.2678; neighbours 1 C at 1.30 Å, 1 V at 2.04 Å, 2 Li at 2.15–2.22 Å
O ×1 at 0.0498 0.3681 0.8629; neighbours 1 C at 1.25 Å, 3 Li at 2.03–2.10 Å
O ×1 at 0.5377 0.3745 0.0782; neighbours 2 V at 1.78–2.08 Å, 3 Li at 2.02–2.11 Å
O ×1 at 0.5277 0.3820 0.6432; neighbours 2 V at 1.84–1.91 Å, 2 Li at 1.93–2.02 Å
O ×1 at 0.4702 0.6185 0.3565; neighbours 2 V at 1.83–1.92 Å, 2 Li at 1.92–2.02 Å
O ×1 at 0.5494 0.6263 0.9216; neighbours 2 V at 1.80–2.04 Å, 3 Li at 2.06 Å
O ×1 at 0.0123 0.6304 0.1374; neighbours 1 C at 1.25 Å, 3 Li at 2.03–2.10 Å
O ×1 at 0.0168 0.6616 0.7320; neighbours 1 C at 1.30 Å, 1 V at 2.04 Å, 2 Li at 2.17–2.20 Å
O ×1 at 0.9852 0.6579 0.5463; neighbours 1 C at 1.30 Å, 1 V at 2.05 Å, 2 Li at 2.11 Å
O ×1 at 0.9786 0.8423 0.0462; neighbours 1 C at 1.30 Å, 1 V at 2.05 Å, 2 Li at 2.10–2.13 Å
O ×1 at 0.9972 0.8385 0.2320; neighbours 1 C at 1.30 Å, 1 V at 2.04 Å, 2 Li at 2.16–2.21 Å
O ×1 at 0.9903 0.8697 0.6375; neighbours 1 C at 1.25 Å, 3 Li at 2.03–2.09 Å
O ×1 at 0.5212 0.8733 0.4216; neighbours 2 V at 1.81–2.02 Å, 3 Li at 2.03–2.12 Å
O ×1 at 0.4612 0.8814 0.8565; neighbours 2 V at 1.84–1.91 Å, 2 Li at 1.93–2.03 Å
Volume 78.5 Å³ per formula unit, formation energy -458 kcal/mol

---

### SiO2
Space group Pna2_1 (No. 33), 12 atoms in the conventional cell
Cell: a = 5.015 Å, b = 6.925 Å, c = 4.974 Å
Si ×4 at 0.5465 0.6249 0.9995; neighbours 4 O at 1.61 Å
O ×4 at 0.1547 0.3016 0.4440; neighbours 2 Si at 1.61 Å
O ×4 at 0.0165 0.9447 0.3064; neighbours 2 Si at 1.61 Å
Volume 43.2 Å³ per formula unit, formation energy -220 kcal/mol

---

### NaScNbP3O12
Space group R3c (No. 161), 108 atoms in the conventional cell
Cell: a = 8.706 Å, c = 22.046 Å
Na ×6 at 0.3333 0.6667 0.1630; neighbours 6 O at 2.45–2.49 Å
Sc ×6 at 0.3333 0.6667 0.0229; neighbours 6 O at 2.01–2.08 Å
Nb ×6 at 0.3333 0.6667 0.3115; neighbours 6 O at 1.94–2.00 Å
P ×18 at 0.2882 0.9945 0.2513; neighbours 4 O at 1.49–1.58 Å
O ×18 at 0.1951 0.0031 0.3067; neighbours 1 P at 1.49 Å, 1 Sc at 2.01 Å
O ×18 at 0.4706 0.3119 0.0267; neighbours 1 P at 1.58 Å, 1 Nb at 1.94 Å
O ×18 at 0.3459 0.4847 0.0806; neighbours 1 P at 1.50 Å, 1 Sc at 2.08 Å, 1 Na at 2.45 Å
O ×18 at 0.2982 0.8212 0.2523; neighbours 1 P at 1.55 Å, 1 Nb at 2.00 Å, 1 Na at 2.49 Å
Volume 241.2 Å³ per formula unit, formation energy -1188 kcal/mol

---

### Ce2Se4O17
Space group Cc (No. 9), 92 atoms in the conventional cell
Cell: a = 12.030 Å, b = 15.753 Å, c = 9.138 Å, β = 129.34 °
Ce ×4 at 0.6529 0.1389 0.9710; neighbours 8 O at 2.27–2.39 Å
Ce ×4 at 0.1548 0.0446 0.9713; neighbours 10 O at 2.27–3.31 Å
Se ×4 at 0.0433 0.1632 0.1749; neighbours 4 O at 1.61–1.64 Å
Se ×4 at 0.9495 0.4509 0.9898; neighbours 4 O at 1.63 Å
Se ×4 at 0.3598 0.4514 0.9550; neighbours 4 O at 1.63 Å
Se ×4 at 0.7627 0.3364 0.2640; neighbours 4 O at 1.61–1.64 Å
O ×4 at 0.1489 0.2344 0.3296; neighbours 1 Se at 1.61 Å, 1 Ce at 2.36 Å
O ×4 at 0.0918 0.0687 0.2725; neighbours 1 Se at 1.64 Å, 2 Ce at 2.30–3.31 Å
O ×4 at 0.0587 0.1635 0.0099; neighbours 1 Se at 1.63 Å, 1 Ce at 2.34 Å
O ×4 at 0.8770 0.1787 0.0869; neighbours 1 Se at 1.63 Å, 1 Ce at 2.27 Å
O ×4 at 0.8373 0.4040 0.7861; neighbours 1 Se at 1.63 Å, 1 Ce at 2.40 Å
O ×4 at 0.8672 0.4992 0.0551; neighbours 1 Se at 1.63 Å, 1 Ce at 2.27 Å
O ×4 at 0.5456 0.0206 0.9818; neighbours 1 Se at 1.63 Å, 1 Ce at 2.30 Å
O ×4 at 0.0527 0.3797 0.1519; neighbours 1 Se at 1.63 Å, 1 Ce at 2.36 Å
O ×4 at 0.4742 0.4040 0.1585; neighbours 1 Se at 1.63 Å, 1 Ce at 2.38 Å
O ×4 at 0.2661 0.3792 0.7913; neighbours 1 Se at 1.63 Å, 1 Ce at 2.33 Å
O ×4 at 0.9404 0.0065 0.8949; neighbours 1 Se at 1.63 Å, 1 Ce at 2.28 Å
O ×4 at 0.7557 0.0140 0.9619; neighbours 1 Se at 1.63 Å, 1 Ce at 2.35 Å
O ×4 at 0.6514 0.2649 0.1146; neighbours 1 Se at 1.61 Å, 1 Ce at 2.39 Å
O ×4 at 0.7604 0.3383 0.4406; neighbours 1 Se at 1.63 Å, 1 Ce at 2.35 Å
O ×4 at 0.9238 0.3188 0.3339; neighbours 1 Se at 1.63 Å, 1 Ce at 2.29 Å
O ×4 at 0.7126 0.4318 0.1701; neighbours 1 Se at 1.64 Å, 2 Ce at 2.31–3.26 Å
O ×4 at 0.2546 0.3131 0.1185
Volume 334.8 Å³ per formula unit, formation energy -733 kcal/mol

---

### ZnGa3N3O
Space group P1 (No. 1), 32 atoms in the conventional cell
Cell: a = 6.416 Å, b = 6.420 Å, c = 10.365 Å, α = 89.97 °, β = 89.98 °, γ = 60.03 °
Zn ×1 at 0.3289 0.8293 0.2687; neighbours 1 N at 1.91 Å, 3 O at 1.94–2.23 Å
Zn ×1 at 0.1664 0.1672 0.5119; neighbours 3 N at 1.95–1.97 Å, 1 O at 2.23 Å
Zn ×1 at 0.8370 0.8381 0.2661; neighbours 2 N at 1.91–1.94 Å, 2 O at 1.95–2.22 Å
Zn ×1 at 0.6676 0.6663 0.5089; neighbours 3 N at 1.95–1.98 Å, 1 O at 2.20 Å
Ga ×1 at 0.6715 0.6569 0.9946; neighbours 2 N at 1.89–1.95 Å, 2 O at 1.96 Å
Ga ×1 at 0.3356 0.3409 0.2549; neighbours 3 N at 1.86–1.99 Å, 1 O at 1.92 Å
Ga ×1 at 0.8273 0.3310 0.2533; neighbours 2 O at 1.86–1.90 Å, 2 N at 1.89–1.97 Å
Ga ×1 at 0.6623 0.1743 0.9961; neighbours 3 N at 1.89–1.96 Å, 1 O at 1.99 Å
Ga ×1 at 0.1632 0.1747 0.9957; neighbours 3 N at 1.90–1.96 Å, 1 O at 1.99 Å
Ga ×1 at 0.6669 0.1697 0.5050; neighbours 4 N at 1.89–1.99 Å
Ga ×1 at 0.3327 0.8336 0.7426; neighbours 4 N at 1.89–1.99 Å
Ga ×1 at 0.3345 0.3329 0.7460; neighbours 4 N at 1.89–1.99 Å
Ga ×1 at 0.8334 0.8349 0.7453; neighbours 4 N at 1.90–1.99 Å
Ga ×1 at 0.8335 0.3321 0.7432; neighbours 4 N at 1.88–2.00 Å
Ga ×1 at 0.1715 0.6571 0.9959; neighbours 2 N at 1.88–1.94 Å, 2 O at 1.97 Å
Ga ×1 at 0.1679 0.6658 0.5034; neighbours 4 N at 1.90–1.97 Å
N ×1 at 0.8345 0.3310 0.0631; neighbours 4 Ga at 1.95–1.97 Å
N ×1 at 0.1687 0.6558 0.3139; neighbours 2 Ga at 1.86–1.97 Å, 2 Zn at 1.91 Å
N ×1 at 0.8292 0.3299 0.5620; neighbours 2 Ga at 1.88 Å, 2 Zn at 1.95 Å
N ×1 at 0.3380 0.3374 0.5633; neighbours 3 Ga at 1.89–1.93 Å, 1 Zn at 1.97 Å
N ×1 at 0.3293 0.8286 0.5607; neighbours 2 Ga at 1.89 Å, 2 Zn at 1.95 Å
N ×1 at 0.6665 0.6673 0.8128; neighbours 4 Ga at 1.89–2.00 Å
N ×1 at 0.1664 0.6673 0.8142; neighbours 4 Ga at 1.88–1.99 Å
N ×1 at 0.8374 0.8389 0.5619; neighbours 3 Ga at 1.90–1.94 Å, 1 Zn at 1.98 Å
N ×1 at 0.6601 0.1764 0.3127; neighbours 3 Ga at 1.89–1.99 Å, 1 Zn at 1.94 Å
N ×1 at 0.3343 0.3313 0.0633; neighbours 4 Ga at 1.94–1.99 Å
N ×1 at 0.1673 0.1660 0.8127; neighbours 4 Ga at 1.90–1.99 Å
N ×1 at 0.6671 0.1660 0.8137; neighbours 4 Ga at 1.89–1.99 Å
O ×1 at 0.6738 0.6548 0.2967; neighbours 1 Ga at 1.86 Å, 3 Zn at 1.94–2.20 Å
O ×1 at 0.8332 0.8320 0.0516; neighbours 3 Ga at 1.96–1.99 Å, 1 Zn at 2.22 Å
O ×1 at 0.3345 0.8327 0.0534; neighbours 3 Ga at 1.97–1.99 Å, 1 Zn at 2.23 Å
O ×1 at 0.1595 0.1800 0.2968; neighbours 2 Ga at 1.90–1.92 Å, 2 Zn at 1.97–2.23 Å
Volume 92.5 Å³ per formula unit, formation energy -162 kcal/mol